## Crystal structure (calculated, ±0.03 eV per atom)

Na2Zn2Hf2SiS5O24
Space group P1 (No. 1), 108 atoms in the conventional cell
Cell: a = 8.667 Å, b = 8.692 Å, c = 22.349 Å, α = 90.04 °, β = 90.03 °, γ = 119.86 °
Na: neighbours 5 to 7 O at 2.23–3.05 Å
Hf: neighbours 6 O at 1.89–2.22 Å
Zn: neighbours 5 to 6 O at 1.87–2.34 Å
Si: neighbours 4 O at 1.58–1.66 Å
S: neighbours 4 O at 1.43–1.52 Å
O: neighbours 0 to 1 Si at 1.58–1.66 Å, 0 to 1 Zn at 1.87–2.34 Å, 0 to 1 Na at 2.23–3.05 Å, 0 to 1 S at 1.43–1.52 Å, 0 to 1 Hf at 1.89–2.22 Å
Volume 486.7 Å³ per formula unit, formation energy -79.01 eV per formula unit